## Crystal structures of Na4H10TeSe2O16 (computed, machine-learned potential, ±5 kcal/mol)

1) P2_1/c, 353.7 Å³ per formula unit, relative energy 23.2 kcal/mol
   Na: 6 O at 2.30–2.77 Å
   Te: 6 O at 1.82–1.99 Å
   H: 1 O at 0.97 Å
   Se: 3 O at 1.64–1.77 Å
   O: 0 to 1 Se at 1.64–1.77 Å, 0 to 1 Te at 1.82–1.99 Å, 0 to 3 Na at 2.30–2.77 Å, 0 to 2 H at 0.97 Å, 0 to 1 O at 1.50 Å

2) P2_1/c, 399.3 Å³ per formula unit, relative energy 0.0 kcal/mol
   Na: 5 O at 2.24–2.52 Å
   Te: 6 O at 1.82–2.05 Å
   H: 1 O at 0.97–0.99 Å
   Se: 3 O at 1.65–1.86 Å
   O: 0 to 1 Se at 1.65–1.86 Å, 0 to 2 Na at 2.24–2.52 Å, 0 to 1 Te at 1.82–2.05 Å, 0 to 1 O at 1.47 Å, 0 to 2 H at 0.97–0.99 Å

3) P2_1, 393.3 Å³ per formula unit, relative energy 65.4 kcal/mol
   Na: 5 to 6 O at 2.19–2.91 Å
   Te: 4 O at 1.81–2.08 Å
   H: 1 O at 0.97 Å
   Se: 3 to 4 O at 1.63–2.03 Å
   O: 0 to 1 Se at 1.63–2.03 Å, 1 to 2 Na at 2.19–2.91 Å, 0 to 1 Te at 1.81–2.08 Å, 0 to 1 O at 1.30–1.46 Å, 0 to 2 H at 0.97 Å

## Crystal structures of Fe4Te3Se (±7 meV/atom)

1) P4mm, 167.8 Å³ per formula unit, relative energy 0 meV/atom
   Fe: 2 Se at 2.41 Å, 4 Fe at 2.59 Å, 2 Te at 2.59 Å
   Fe: 4 Fe at 2.59 Å, 4 Te at 2.59 Å
   Te: 4 Fe at 2.59 Å
   Te: 4 Fe at 2.59 Å
   Te: 4 Fe at 2.59 Å
   Se: 4 Fe at 2.41 Å
2) Amm2, 168.1 Å³ per formula unit, relative energy 3 meV/atom
   Fe: 2 Se at 2.43 Å, 4 Fe at 2.58 Å, 2 Te at 2.60 Å
   Fe: 4 Te at 2.58 Å, 4 Fe at 2.59 Å
   Fe: 1 Se at 2.41 Å, 4 Fe at 2.58 Å, 3 Te at 2.59 Å
   Te: 4 Fe at 2.58 Å
   Te: 4 Fe at 2.58–2.60 Å
   Se: 4 Fe at 2.41 Å
3) I4mm, 167.7 Å³ per formula unit, relative energy 3 meV/atom
   Fe: 1 Se at 2.42 Å, 4 Fe at 2.57–2.59 Å, 3 Te at 2.59 Å
   Te: 4 Fe at 2.59 Å
   Te: 4 Fe at 2.59 Å
   Se: 4 Fe at 2.42 Å
4) Pmm2, 167.9 Å³ per formula unit, relative energy 3 meV/atom
   Fe: 2 Se at 2.42 Å, 4 Fe at 2.57 Å, 2 Te at 2.59 Å
   Fe: 4 Te at 2.59 Å, 4 Fe at 2.59 Å
   Fe: 1 Se at 2.42 Å, 4 Fe at 2.57–2.59 Å, 3 Te at 2.58 Å
   Te: 4 Fe at 2.58 Å
   Te: 4 Fe at 2.59 Å
   Se: 4 Fe at 2.42 Å

## Mixtures of solids and their lowest-energy products at 0 K

3 SiTe2 + 4 Ga → 3 Si + 2 Ga2Te3
Formation energies (kJ/mol): SiTe2 7.4; Ga 0.0; Si 0.0; Ga2Te3 -197.2.
ΔE = 3×(0.0) + 2×(-197.2) − 3×(7.4) − 4×(0.0) ≈ -417 ± 50 kJ/mol

MgI2 + Ni: no products of lower energy found

As2Te3 + Pr2Te3 → 2 As + 2 PrTe3
Formation energies (kJ/mol): As2Te3 -3.9; Pr2Te3 -830.1; As 0.0; PrTe3 -453.7.
ΔE = 2×(0.0) + 2×(-453.7) − 1×(-3.9) − 1×(-830.1) ≈ -73 ± 40 kJ/mol

NaI + GeI2: no products of lower energy found